Relaxed crystal structures (calculated, ±0.05 eV per atom)

Nd5Si3
Space group P6_3/mcm (No. 193), 16 atoms in the conventional cell
Cell: a = 8.691 Å, c = 6.528 Å
Nd ×4 at 0.6667 0.3333 0.0000; neighbours 6 Si at 3.14 Å, 11 Nd at 3.26–5.02 Å
Nd ×6 at 0.7493 0.7493 0.7500; neighbours 5 Si at 2.99–3.49 Å, 10 Nd at 3.69–3.92 Å
Si ×6 at 0.3917 0.3917 0.7500; neighbours 9 Nd at 2.99–3.49 Å
Volume 213.5 Å³ per formula unit, formation energy -5.30 eV per formula unit

NdZn2Si2
Space group I4/mmm (No. 139), 10 atoms in the conventional cell
Cell: a = 4.076 Å, c = 10.735 Å
Nd ×2 at 0.5000 0.5000 0.5000; neighbours 8 Si at 3.12 Å, 8 Zn at 3.37 Å, 4 Nd at 4.08 Å
Zn ×4 at 0.0000 0.5000 0.2500; neighbours 4 Si at 2.53 Å, 4 Zn at 2.88 Å, 4 Nd at 3.37 Å
Si ×4 at 0.0000 0.0000 0.3891; neighbours 1 Si at 2.38 Å, 4 Zn at 2.53 Å, 4 Nd at 3.12 Å
Volume 89.2 Å³ per formula unit, formation energy -2.12 eV per formula unit

Nd3Sm
Space group Pm-3m (No. 221), 4 atoms in the conventional cell
Cell: a = 5.077 Å
Nd ×3 at 0.5000 0.0000 0.0000; neighbours 4 Sm at 3.59 Å, 8 Nd at 3.59 Å
Sm ×1 at 0.5000 0.5000 0.5000; neighbours 12 Nd at 3.59 Å
Volume 130.8 Å³ per formula unit, formation energy 0.05 eV per formula unit

NdSm3
Space group P6_3/mmc (No. 194), 8 atoms in the conventional cell
Cell: a = 7.216 Å, c = 5.791 Å
Nd ×2 at 0.3333 0.6667 0.7500; neighbours 12 Sm at 3.57–3.61 Å
Sm ×6 at 0.8335 0.6670 0.7500; neighbours 8 Sm at 3.57–3.61 Å, 4 Nd at 3.57–3.61 Å
Volume 130.6 Å³ per formula unit, formation energy 0.04 eV per formula unit

Nd3Sm
Space group P6_3/mmc (No. 194), 8 atoms in the conventional cell
Cell: a = 7.243 Å, c = 5.830 Å
Nd ×6 at 0.3340 0.1670 0.7500; neighbours 4 Sm at 3.58–3.62 Å, 8 Nd at 3.59–3.63 Å
Sm ×2 at 0.6667 0.3333 0.2500; neighbours 12 Nd at 3.58–3.62 Å
Volume 132.4 Å³ per formula unit, formation energy 0.06 eV per formula unit

NdSmTl2
Space group Fm-3m (No. 225), 16 atoms in the conventional cell
Cell: a = 7.648 Å
Nd ×4 at 0.0000 0.0000 0.5000; neighbours 8 Tl at 3.31 Å, 6 Sm at 3.82 Å
Sm ×4 at 0.0000 0.0000 0.0000; neighbours 8 Tl at 3.31 Å, 6 Nd at 3.82 Å
Tl ×8 at 0.2500 0.7500 0.7500; neighbours 4 Nd at 3.31 Å, 4 Sm at 3.31 Å
Volume 111.8 Å³ per formula unit, formation energy -2.29 eV per formula unit